# BaYF5 polymorphs (computed, ±5 kJ/mol)

1) P-1, 101.5 Å³ per formula unit, relative energy 22.1 kJ/mol
   Ba: 10 to 12 F at 2.46–3.43 Å
   Y: 8 to 9 F at 2.15–2.53 Å
   F: 1 to 2 Y at 2.15–2.53 Å, 1 to 4 Ba at 2.46–3.43 Å
2) C2/c, 146.8 Å³ per formula unit, relative energy 93.2 kJ/mol
   Ba: 7 F at 2.52–2.84 Å
   Y: 6 F at 2.12–2.21 Å
   F: 1 to 2 Y at 2.12–2.21 Å, 1 to 2 Ba at 2.52–2.84 Å
3) P2_1/m, 112.1 Å³ per formula unit, relative energy 38.1 kJ/mol
   Ba: 9 to 11 F at 2.55–3.50 Å
   Y: 7 F at 2.16–2.32 Å
   F: 1 to 2 Y at 2.16–2.32 Å, 1 to 3 Ba at 2.55–3.50 Å
4) C2/c, 103.1 Å³ per formula unit, relative energy 0.0 kJ/mol
   Ba: 10 F at 2.66–3.05 Å
   Y: 8 F at 2.23–2.31 Å
   F: 1 to 2 Y at 2.23–2.31 Å, 1 to 3 Ba at 2.66–3.05 Å
5) P-1, 104.2 Å³ per formula unit, relative energy 42.3 kJ/mol
   Ba: 8 to 10 F at 2.48–3.10 Å
   Y: 7 to 9 F at 2.17–2.62 Å
   F: 1 to 2 Y at 2.17–2.62 Å, 1 to 3 Ba at 2.48–3.10 Å
6) P2_1, 103.9 Å³ per formula unit, relative energy 40.1 kJ/mol
   Ba: 12 F at 2.59–3.52 Å
   Y: 8 F at 2.13–2.47 Å
   F: 1 to 2 Y at 2.13–2.47 Å, 2 to 3 Ba at 2.59–3.52 Å
7) P2_1/c, 112.1 Å³ per formula unit, relative energy 38.1 kJ/mol
   Ba: 9 to 11 F at 2.54–3.50 Å
   Y: 7 F at 2.16–2.32 Å
   F: 1 to 2 Y at 2.16–2.32 Å, 1 to 3 Ba at 2.54–3.50 Å
8) P2_1/c, 112.7 Å³ per formula unit, relative energy 66.1 kJ/mol
   Ba: 9 to 10 F at 2.55–3.08 Å
   Y: 7 F at 2.14–2.31 Å
   F: 1 to 2 Y at 2.14–2.31 Å, 1 to 3 Ba at 2.55–3.08 Å